## Mg6HfW polymorphs (calculated, ±1.2 kcal/mol)

a) Amm2, 163.7 Å³ per formula unit, energy above the lowest 0.0 kcal/mol; a = 4.898 Å, b = 6.042 Å, c = 11.065 Å
   Hf (0.000, 0.500, 0.195): 2 W at 2.75 Å, 10 Mg at 2.96–3.35 Å
   Mg (0.500, 0.745, 0.074): 8 Mg at 2.94–3.19 Å, 2 W at 2.97–3.33 Å, 2 Hf at 3.16 Å
   Mg (0.500, 0.000, 0.327): 10 Mg at 3.00–3.19 Å, 2 W at 3.03 Å
   Mg (0.000, 0.259, 0.427): 8 Mg at 2.92–3.24 Å, 2 Hf at 2.96–3.35 Å, 2 W at 3.15 Å
   Mg (0.000, 0.000, 0.170): 10 Mg at 3.00–3.24 Å, 2 Hf at 3.03 Å
   W (0.500, 0.500, 0.307): 2 Hf at 2.75 Å, 10 Mg at 2.97–3.33 Å

b) Amm2, 162.8 Å³ per formula unit, energy above the lowest 11.9 kcal/mol; a = 5.014 Å, b = 5.824 Å, c = 11.152 Å
   Hf (0.500, 0.500, 0.174): 2 W at 2.91 Å, 10 Mg at 3.02–3.15 Å
   Mg (0.500, 0.250, 0.424): 8 Mg at 2.91–3.16 Å, 2 W at 3.12–3.17 Å, 2 Hf at 3.14 Å
   Mg (0.000, 0.758, 0.085): 8 Mg at 2.82–3.40 Å, 2 W at 3.04 Å, 2 Hf at 3.09 Å
   Mg (0.000, 0.000, 0.311): 10 Mg at 2.89–3.40 Å, 2 W at 2.95 Å
   Mg (0.000, 0.500, 0.325): 10 Mg at 2.92–3.22 Å, 2 Hf at 3.02 Å
   W (0.500, 0.000, 0.172): 2 Hf at 2.91 Å, 10 Mg at 2.95–3.17 Å

* * *

## Na3YHfSiP2O12 polymorphs (±13 kJ/mol)

a) Cc, 267.2 Å³ per formula unit, energy above the lowest 2.4 kJ/mol; a = 15.769 Å, b = 9.129 Å, c = 9.050 Å, β = 124.9 °
   Na: 6 to 9 O at 2.32–3.01 Å
   Y: 6 O at 2.06–2.30 Å
   Hf: 6 O at 2.03–2.18 Å
   Si: 4 O at 1.59–1.65 Å
   P: 4 O at 1.51–1.56 Å
   O: 0 to 1 Si at 1.59–1.65 Å, 0 to 1 Y at 2.06–2.30 Å, 1 to 3 Na at 2.32–3.01 Å, 0 to 1 P at 1.51–1.56 Å, 0 to 1 Hf at 2.03–2.18 Å

b) Cc, 268.9 Å³ per formula unit, energy above the lowest 0.0 kJ/mol; a = 15.732 Å, b = 9.099 Å, c = 22.540 Å, β = 90.4 °
   Na: 5 to 7 O at 2.24–2.85 Å
   Y: 6 O at 2.13–2.32 Å
   Hf: 6 O at 1.97–2.17 Å
   Si: 4 O at 1.59–1.67 Å
   P: 4 O at 1.50–1.57 Å
   O: 0 to 1 P at 1.50–1.57 Å, 0 to 1 Y at 2.13–2.32 Å, 0 to 3 Na at 2.24–2.85 Å, 0 to 1 Si at 1.59–1.67 Å, 0 to 1 Hf at 1.97–2.17 Å

* * *

## Mg14YHfO16 polymorphs (±7 meV/atom)

A) P4/mmm, 322.0 Å³ per formula unit, energy above the lowest 0 meV/atom; a = 8.645 Å, c = 4.309 Å
   Y: 6 O at 2.15–2.22 Å
   Hf: 6 O at 2.15–2.31 Å
   Mg: 6 O at 2.02–2.27 Å
   O: 4 to 6 Mg at 2.02–2.27 Å, 0 to 2 Y at 2.15–2.22 Å, 0 to 2 Hf at 2.15–2.31 Å
B) Pmmm, 322.2 Å³ per formula unit, energy above the lowest 0 meV/atom; a = 4.312 Å, b = 8.613 Å, c = 8.676 Å
   Y: 6 O at 2.16–2.26 Å
   Hf: 6 O at 2.16–2.30 Å
   Mg: 6 O at 2.01–2.27 Å
   O: 4 to 6 Mg at 2.01–2.27 Å, 0 to 2 Y at 2.16–2.26 Å, 0 to 2 Hf at 2.16–2.30 Å

* * *

## K2YHfP3O12 polymorphs

1) P2_13, 275.6 Å³ per formula unit, relative energy 3 meV/atom
   K: 9 to 12 O at 2.91–3.46 Å
   Y: 6 O at 2.23 Å
   Hf: 6 O at 2.04–2.07 Å
   P: 4 O at 1.52–1.54 Å
   O: 1 P at 1.52–1.54 Å, 0 to 1 Y at 2.23 Å, 1 to 3 K at 2.91–3.46 Å, 0 to 1 Hf at 2.04–2.07 Å
2) P1, 271.1 Å³ per formula unit, relative energy 0 meV/atom
   K: 8 to 13 O at 2.76–3.55 Å
   Y: 6 O at 2.18–2.28 Å
   Hf: 6 O at 2.01–2.11 Å
   P: 4 O at 1.51–1.55 Å
   O: 1 P at 1.51–1.55 Å, 0 to 1 Hf at 2.01–2.11 Å, 1 to 3 K at 2.76–3.55 Å, 0 to 1 Y at 2.18–2.28 Å

* * *

## Y2HfO5 polymorphs (±5 kJ/mol)

a) Pnma, 108.5 Å³ per formula unit, energy above the lowest 0.0 kJ/mol
   Y: 8 O at 2.30–2.94 Å
   Y: 6 O at 2.17–2.37 Å
   Hf: 6 O at 1.98–2.29 Å
   O: 4 Y at 2.17–2.34 Å
   O: 3 Hf at 1.98–2.29 Å, 1 Y at 2.94 Å
   O: 1 Hf at 2.09 Å, 3 Y at 2.33–2.52 Å
   O: 1 Hf at 2.10 Å, 3 Y at 2.30 Å
   O: 1 Hf at 2.02 Å, 3 Y at 2.37–2.54 Å

b) Cmcm, 123.0 Å³ per formula unit, energy above the lowest 19.8 kJ/mol
   Y: 6 O at 2.18–2.42 Å
   Hf: 6 O at 2.01–2.17 Å
   O: 1 Hf at 2.01 Å, 2 Y at 2.18–2.24 Å
   O: 1 Hf at 2.17 Å, 3 Y at 2.20–2.37 Å
   O: 2 Hf at 2.15 Å, 2 Y at 2.42 Å

c) Pnma, 112.3 Å³ per formula unit, energy above the lowest 37.3 kJ/mol
   Y: 7 O at 2.27–2.38 Å
   Y: 7 O at 2.31–2.39 Å
   Hf: 5 O at 1.94–2.03 Å
   O: 4 Y at 2.34–2.37 Å
   O: 1 Hf at 1.94 Å, 2 Y at 2.38 Å
   O: 1 Hf at 2.03 Å, 3 Y at 2.27–2.34 Å
   O: 2 Hf at 2.02 Å, 2 Y at 2.37–2.39 Å
   O: 1 Hf at 2.00 Å, 3 Y at 2.30 Å

* * *

## Y2Hf2O7 polymorphs (±7 kJ/mol)

A) P4_12_12, 162.0 Å³ per formula unit, relative energy 135.1 kJ/mol; a = 7.225 Å, c = 12.416 Å
   Y (0.140, 0.623, 0.134): 7 O at 2.19–2.52 Å
   Hf (0.102, 0.874, 0.594): 5 O at 1.96–2.25 Å
   O (0.072, 0.909, 0.415): 2 Hf at 2.00–2.25 Å, 2 Y at 2.31–2.43 Å
   O (0.083, 0.324, 0.074): 1 Hf at 1.97 Å, 3 Y at 2.33–2.52 Å
   O (0.153, 0.637, 0.954): 1 Hf at 1.99 Å, 2 Y at 2.19–2.24 Å
   O (0.147, 0.853, 0.750): 2 Hf at 1.96 Å
B) Fd-3m, 141.7 Å³ per formula unit, relative energy 0.0 kJ/mol; a = 10.427 Å; origin choice 2
   Y (0.000, 0.500, 0.000): 8 O at 2.26–2.49 Å
   Hf (0.250, 0.000, 0.250): 6 O at 2.06 Å
   O (0.411, 0.125, 0.625): 2 Hf at 2.06 Å, 2 Y at 2.49 Å
   O (0.375, 0.875, 0.875): 4 Y at 2.26 Å
C) C2/m, 176.5 Å³ per formula unit, relative energy 124.1 kJ/mol; a = 6.876 Å, b = 9.426 Å, c = 5.525 Å, β = 99.7 °
   Y (0.500, 0.192, 0.500): 6 O at 2.19–2.33 Å
   Hf (0.742, 0.000, 0.100): 5 O at 1.94–2.30 Å
   O (0.767, 0.174, 0.299): 1 Hf at 1.96 Å, 2 Y at 2.19–2.31 Å
   O (0.558, 0.000, 0.770): 2 Hf at 2.04–2.30 Å, 2 Y at 2.33 Å
   O (0.000, 0.000, 0.000): 2 Hf at 1.94 Å

* * *

## Relaxed crystal structures (±0.05 eV/atom)

### Na8Zn3HfSi3S3O24
Space group P1 (No. 1), 126 atoms in the conventional cell
Cell: a = 8.910 Å, b = 8.971 Å, c = 21.812 Å, α = 90.25 °, β = 91.22 °, γ = 117.60 °
Na: neighbours 5 to 8 O at 2.20–3.05 Å
Hf: neighbours 6 O at 1.97–2.23 Å
Zn: neighbours 4 to 5 O at 1.85–2.34 Å
Si: neighbours 4 O at 1.60–1.69 Å
S: neighbours 4 O at 1.45–1.53 Å
O: neighbours 0 to 1 S at 1.45–1.53 Å, 0 to 1 Zn at 1.85–2.34 Å, 1 to 4 Na at 2.20–3.05 Å, 0 to 1 Si at 1.60–1.69 Å, 0 to 1 Hf at 1.97–2.23 Å
Volume 514.8 Å³ per formula unit, formation energy -2.329 eV/atom

### Li4Mn3O7
Space group C2/m (No. 12), 56 atoms in the conventional cell
Cell: a = 20.458 Å, b = 2.810 Å, c = 8.659 Å, β = 101.68 °
Li ×2 at 0.5000 0.0000 0.0000
Li ×4 at 0.1411 0.5000 0.5793
Li ×4 at 0.2845 0.5000 0.1463
Li ×4 at 0.4299 0.5000 0.6754
Li ×2 at 0.0000 0.5000 0.5000
Mn ×4 at 0.4305 0.5000 0.2363
Mn ×4 at 0.2111 0.0000 0.3565
Mn ×4 at 0.3599 0.0000 0.9395
O ×4 at 0.4942 0.0000 0.2527
O ×4 at 0.1354 0.5000 0.8080
O ×4 at 0.2763 0.5000 0.3821
O ×4 at 0.4251 0.5000 0.9910
O ×4 at 0.0720 0.0000 0.5589
O ×4 at 0.2056 0.0000 0.0961
O ×4 at 0.3548 0.0000 0.6736
Volume 121.9 Å³ per formula unit, formation energy -2.174 eV/atom

### B4C
Space group R-3m (No. 166), 45 atoms in the conventional cell
Cell: a = 5.620 Å, c = 12.063 Å
B ×18 at 0.3349 0.1674 0.9737
B ×18 at 0.4506 0.2253 0.2193
C ×6 at 0.6667 0.3333 0.9434
C ×3 at 0.6667 0.3333 0.8333
Volume 36.7 Å³ per formula unit, formation energy -0.039 eV/atom

* * *

## Mg6ZnHfO8 polymorphs (±7 meV/atom)

a) P4/mmm, 160.2 Å³ per formula unit, energy above the lowest 0 meV/atom; a = 4.283 Å, c = 8.736 Å
   Hf: 6 O at 2.14–2.27 Å
   Mg: 6 O at 2.05–2.28 Å
   Zn: 6 O at 2.14–2.32 Å
   O: 2 to 6 Mg at 2.05–2.28 Å, 0 to 2 Zn at 2.14–2.32 Å, 0 to 2 Hf at 2.14–2.27 Å

b) P4/mmm, 159.4 Å³ per formula unit, energy above the lowest 17 meV/atom; a = 4.287 Å, c = 8.674 Å
   Hf: 6 O at 2.14–2.23 Å
   Mg: 6 O at 2.09–2.25 Å
   Zn: 6 O at 2.11–2.14 Å
   O: 0 to 2 Zn at 2.11–2.14 Å, 4 to 6 Mg at 2.09–2.25 Å, 0 to 2 Hf at 2.14–2.23 Å

* * *

## Relaxed crystal structures (±0.03 eV/atom)

Na4ZnHfSiP2O12
Space group Cc (No. 9), 252 atoms in the conventional cell
Cell: a = 15.737 Å, b = 9.004 Å, c = 21.635 Å, β = 90.43 °
Na: neighbours 6 to 9 O at 2.26–3.04 Å
Hf: neighbours 6 O at 1.96–2.18 Å
Zn: neighbours 5 to 6 O at 1.94–2.32 Å
Si: neighbours 4 O at 1.59–1.66 Å
P: neighbours 4 O at 1.51–1.56 Å
O: neighbours 0 to 1 Si at 1.59–1.66 Å, 0 to 1 Zn at 1.94–2.32 Å, 1 to 3 Na at 2.26–3.04 Å, 0 to 1 P at 1.51–1.56 Å, 0 to 1 Hf at 1.96–2.18 Å
Volume 255.5 Å³ per formula unit, formation energy -2.732 eV/atom

---

Na5ZnHf3SiP5O24
Space group P1 (No. 1), 117 atoms in the conventional cell
Cell: a = 8.902 Å, b = 8.918 Å, c = 22.159 Å, α = 90.35 °, β = 90.00 °, γ = 119.93 °
Na: neighbours 5 to 8 O at 2.26–3.05 Å
Hf: neighbours 6 O at 1.95–2.19 Å
Zn: neighbours 4 to 6 O at 1.94–2.28 Å
Si: neighbours 4 O at 1.60–1.64 Å
P: neighbours 4 O at 1.49–1.58 Å
O: neighbours 0 to 1 P at 1.49–1.58 Å, 0 to 1 Zn at 1.94–2.28 Å, 0 to 3 Na at 2.26–3.05 Å, 0 to 1 Hf at 1.95–2.19 Å, 0 to 1 Si at 1.60–1.64 Å
Volume 508.1 Å³ per formula unit, formation energy -2.896 eV/atom

---

Na6ZnHf3Si2P4O24
Space group P1 (No. 1), 40 atoms in the conventional cell
Cell: a = 8.954 Å, b = 8.956 Å, c = 8.985 Å, α = 119.55 °, β = 90.32 °, γ = 119.96 °
Na ×1 at 0.9987 0.4907 0.0003; neighbours 6 O at 2.44–2.60 Å
Na ×1 at 0.5176 0.5143 0.5233; neighbours 6 O at 2.33–2.70 Å
Na ×1 at 0.3784 0.9593 0.2105; neighbours 6 O at 2.32–2.67 Å
Na ×1 at 0.6231 0.0089 0.7714; neighbours 7 O at 2.28–2.90 Å
Na ×1 at 0.2721 0.3938 0.7675; neighbours 8 O at 2.28–3.03 Å
Na ×1 at 0.7483 0.6465 0.2326; neighbours 8 O at 2.39–2.85 Å
Hf ×1 at 0.1451 0.7939 0.4450; neighbours 6 O at 1.96–2.17 Å
Hf ×1 at 0.3538 0.2089 0.0588; neighbours 6 O at 2.00–2.16 Å
Hf ×1 at 0.8546 0.2078 0.5557; neighbours 6 O at 1.98–2.17 Å
Zn ×1 at 0.6507 0.7920 0.9493; neighbours 5 O at 2.00–2.19 Å
Si ×1 at 0.4501 0.7004 0.2417; neighbours 4 O at 1.60–1.64 Å
Si ×1 at 0.5536 0.3051 0.7575; neighbours 4 O at 1.59–1.64 Å
P ×1 at 0.0506 0.0140 0.2642; neighbours 4 O at 1.50–1.56 Å
P ×1 at 0.9467 0.9866 0.7349; neighbours 4 O at 1.50–1.55 Å
P ×1 at 0.7472 0.2846 0.2329; neighbours 4 O at 1.50–1.56 Å
P ×1 at 0.2438 0.7054 0.7564; neighbours 4 O at 1.51–1.54 Å
O ×1 at 0.2688 0.6929 0.2752; neighbours 1 Si at 1.63 Å, 1 Hf at 2.01 Å, 2 Na at 2.46–2.53 Å
O ×1 at 0.5765 0.2900 0.2478; neighbours 1 P at 1.56 Å, 1 Hf at 2.16 Å, 3 Na at 2.41–2.85 Å
O ×1 at 0.7306 0.2981 0.7334; neighbours 1 Si at 1.63 Å, 1 Hf at 2.02 Å, 2 Na at 2.48–2.49 Å
O ×1 at 0.4052 0.6936 0.7318; neighbours 1 P at 1.51 Å, 3 Na at 2.33–2.53 Å
O ×1 at 0.0494 0.1567 0.4525; neighbours 1 P at 1.54 Å, 1 Hf at 2.12 Å, 1 Na at 2.51 Å
O ×1 at 0.8702 0.8861 0.1216; neighbours 1 P at 1.50 Å, 1 Zn at 2.00 Å, 1 Na at 2.56 Å
O ×1 at 0.9571 0.8561 0.5487; neighbours 1 P at 1.54 Å, 1 Hf at 2.11 Å, 1 Na at 2.50 Å
O ×1 at 0.1280 0.1016 0.8811; neighbours 1 P at 1.55 Å, 1 Hf at 2.02 Å, 1 Na at 2.97 Å
O ×1 at 0.8960 0.4857 0.2501; neighbours 1 P at 1.54 Å, 1 Hf at 2.17 Å, 2 Na at 2.44 Å
O ×1 at 0.4411 0.5099 0.2321; neighbours 1 Si at 1.62 Å, 1 Hf at 2.01 Å, 2 Na at 2.39–2.68 Å
O ×1 at 0.0931 0.5182 0.7557; neighbours 1 P at 1.54 Å, 1 Hf at 2.15 Å, 2 Na at 2.39–2.44 Å
O ×1 at 0.5601 0.4881 0.7634; neighbours 1 Si at 1.59 Å, 1 Zn at 2.04 Å, 2 Na at 2.28–2.33 Å
O ×1 at 0.8047 0.2847 0.3951; neighbours 1 P at 1.54 Å, 1 Hf at 2.01 Å
O ×1 at 0.4598 0.7016 0.0648; neighbours 1 Si at 1.60 Å, 1 Zn at 2.03 Å, 2 Na at 2.37–2.51 Å
O ×1 at 0.1676 0.7043 0.6024; neighbours 1 P at 1.53 Å, 1 Hf at 1.99 Å
O ×1 at 0.5324 0.3041 0.9386; neighbours 1 Si at 1.64 Å, 1 Hf at 2.00 Å, 2 Na at 2.48–2.85 Å
O ×1 at 0.7040 0.0927 0.0567; neighbours 1 P at 1.50 Å, 1 Zn at 2.13 Å, 1 Na at 2.28 Å
O ×1 at 0.6361 0.9126 0.4147; neighbours 1 Si at 1.64 Å, 1 Hf at 1.98 Å, 2 Na at 2.82–2.90 Å
O ×1 at 0.2963 0.9078 0.9359; neighbours 1 P at 1.54 Å, 1 Hf at 2.10 Å, 1 Na at 2.32 Å
O ×1 at 0.3696 0.0809 0.5917; neighbours 1 Si at 1.64 Å, 1 Hf at 1.96 Å, 1 Na at 3.03 Å
O ×1 at 0.0769 0.8534 0.2620; neighbours 1 P at 1.56 Å, 1 Hf at 2.13 Å, 3 Na at 2.49–2.60 Å
O ×1 at 0.2203 0.1525 0.2357; neighbours 1 P at 1.53 Å, 1 Hf at 2.10 Å, 2 Na at 2.67–2.70 Å
O ×1 at 0.9444 0.1648 0.7475; neighbours 1 P at 1.55 Å, 1 Hf at 2.17 Å, 3 Na at 2.44–2.56 Å
O ×1 at 0.7773 0.8512 0.7595; neighbours 1 P at 1.50 Å, 1 Zn at 2.19 Å, 2 Na at 2.37–2.39 Å
Volume 511.8 Å³ per formula unit, formation energy -2.903 eV/atom

* * *

## Na6ZnHf3Si2P4O24 polymorphs (±7 meV/atom)

a) P1, 516.8 Å³ per formula unit, energy above the lowest 0 meV/atom; a = 8.928 Å, b = 8.937 Å, c = 22.347 Å, α = 89.7 °, β = 89.9 °, γ = 60.4 °
   Na: 5 to 8 O at 2.25–3.04 Å
   Hf: 6 O at 1.97–2.20 Å
   Zn: 5 to 6 O at 1.93–2.34 Å
   Si: 4 O at 1.58–1.65 Å
   P: 4 O at 1.49–1.58 Å
   O: 0 to 1 P at 1.49–1.58 Å, 0 to 1 Zn at 1.93–2.34 Å, 0 to 3 Na at 2.25–3.04 Å, 0 to 1 Hf at 1.97–2.20 Å, 0 to 1 Si at 1.58–1.65 Å
b) P1, 511.8 Å³ per formula unit, energy above the lowest 5 meV/atom; a = 8.954 Å, b = 8.956 Å, c = 8.985 Å, α = 119.6 °, β = 90.3 °, γ = 120.0 °
   Na: 6 to 8 O at 2.28–3.03 Å
   Hf: 6 O at 1.96–2.17 Å
   Zn: 5 O at 2.00–2.19 Å
   Si: 4 O at 1.59–1.64 Å
   P: 4 O at 1.50–1.56 Å
   O: 0 to 1 Si at 1.59–1.64 Å, 0 to 1 Hf at 1.96–2.17 Å, 0 to 3 Na at 2.28–3.03 Å, 0 to 1 P at 1.50–1.56 Å, 0 to 1 Zn at 2.00–2.19 Å